Crystal structures of Ca2MoWO6 (computed, ±1.5 kcal/mol)

a) C2/m, 119.2 Å³ per formula unit, relative energy 5.0 kcal/mol
   Ca: 11 O at 2.34–3.11 Å
   Mo: 6 O at 2.05–2.06 Å
   W: 6 O at 1.96 Å
   O: 1 W at 1.96 Å, 1 Mo at 2.05 Å, 4 Ca at 2.44–3.11 Å
   O: 1 W at 1.96 Å, 1 Mo at 2.06 Å, 3 Ca at 2.34–2.83 Å

b) P2_1/c, 118.1 Å³ per formula unit, relative energy 0.0 kcal/mol
   Ca: 8 O at 2.34–2.73 Å
   Mo: 6 O at 2.06 Å
   W: 6 O at 1.96 Å
   O: 1 W at 1.96 Å, 1 Mo at 2.07 Å, 3 Ca at 2.38–2.73 Å
   O: 1 W at 1.97 Å, 1 Mo at 2.06 Å, 3 Ca at 2.37–2.70 Å
   O: 1 W at 1.96 Å, 1 Mo at 2.06 Å, 2 Ca at 2.34–2.42 Å

---

Relaxed crystal structures (±0.7 kcal/mol per atom)

### Mo2WS6
Space group P-6m2 (No. 187), 9 atoms in the conventional cell
Cell: a = 3.147 Å, c = 27.088 Å
Mo ×2 at 0.6667 0.3333 0.2730
W ×1 at 0.0000 0.0000 0.5000
S ×2 at 0.6667 0.3333 0.5580
S ×2 at 0.0000 0.0000 0.2153
S ×2 at 0.0000 0.0000 0.6693
Volume 232.3 Å³ per formula unit, formation energy -190 kcal/mol

### K2Cu3Ge5O14
Space group P-1 (No. 2), 24 atoms in the conventional cell
Cell: a = 6.162 Å, b = 7.123 Å, c = 7.805 Å, α = 81.87 °, β = 71.93 °, γ = 80.55 °
K ×2 at 0.7270 0.4892 0.1555
Cu ×2 at 0.3430 0.0263 0.6724
Cu ×1 at 0.0000 0.0000 0.0000
Ge ×2 at 0.1741 0.7301 0.3046
Ge ×2 at 0.7916 0.7381 0.6855
Ge ×1 at 0.5000 0.0000 0.0000
O ×2 at 0.9182 0.2766 0.4553
O ×2 at 0.4298 0.8284 0.2186
O ×2 at 0.2654 0.4978 0.2366
O ×2 at 0.2283 0.1723 0.1147
O ×2 at 0.6042 0.8407 0.5642
O ×2 at 0.0551 0.1825 0.7798
O ×2 at 0.6838 0.1089 0.0928
Volume 319.8 Å³ per formula unit, formation energy -968 kcal/mol

### Ba2CoO4
Space group P2_1/c (No. 14), 28 atoms in the conventional cell
Cell: a = 5.939 Å, b = 7.595 Å, c = 11.703 Å, β = 118.00 °
Ba ×4 at 0.9574 0.0057 0.1903
Ba ×4 at 0.3212 0.6495 0.0817
Co ×4 at 0.3360 0.2240 0.0811
O ×4 at 0.2305 0.3178 0.9217
O ×4 at 0.1358 0.3279 0.1385
O ×4 at 0.6610 0.2845 0.1793
O ×4 at 0.2994 0.5081 0.5766
Volume 116.5 Å³ per formula unit, formation energy -367 kcal/mol

### Cu2BiAsO6
Space group Pnma (No. 62), 40 atoms in the conventional cell
Cell: a = 12.170 Å, b = 5.262 Å, c = 7.605 Å
Cu ×4 at 0.8727 0.7500 0.7156
Cu ×4 at 0.1953 0.7500 0.0416
Bi ×4 at 0.9437 0.7500 0.1460
As ×4 at 0.3724 0.2500 0.0232
O ×4 at 0.8767 0.2500 0.2581
O ×8 at 0.8003 0.9954 0.5559
O ×8 at 0.9124 0.4975 0.8888
O ×4 at 0.5019 0.7500 0.0631
Volume 121.7 Å³ per formula unit, formation energy -280 kcal/mol